# Relaxed crystal structures (calculated, ±0.05 eV/atom)

Sm3Tm
Space group I4/mmm (No. 139), 8 atoms in the conventional cell
Cell: a = 5.015 Å, c = 9.998 Å
Sm ×4 at 0.5000 0.0000 0.7500; neighbours 4 Tm at 3.54 Å, 8 Sm at 3.54 Å
Sm ×2 at 0.0000 0.0000 0.5000; neighbours 8 Sm at 3.54 Å, 4 Tm at 3.55 Å
Tm ×2 at 0.0000 0.0000 0.0000; neighbours 12 Sm at 3.54 Å
Volume 125.7 Å³ per formula unit, formation energy 0.018 eV/atom

---

SmY3
Space group P6_3/mmc (No. 194), 8 atoms in the conventional cell
Cell: a = 7.286 Å, c = 5.734 Å
Sm ×2 at 0.3333 0.6667 0.7500; neighbours 12 Y at 3.56–3.64 Å
Y ×6 at 0.1662 0.3324 0.2500; neighbours 8 Y at 3.55–3.65 Å, 4 Sm at 3.56–3.64 Å
Volume 131.8 Å³ per formula unit, formation energy 0.027 eV/atom

---

YbSm3
Space group P6_3/mmc (No. 194), 8 atoms in the conventional cell
Cell: a = 7.246 Å, c = 5.820 Å
Yb ×2 at 0.6667 0.3333 0.2500; neighbours 12 Sm at 3.59–3.62 Å
Sm ×6 at 0.3310 0.1655 0.7500; neighbours 8 Sm at 3.58–3.65 Å, 4 Yb at 3.59–3.62 Å
Volume 132.3 Å³ per formula unit, formation energy 0.043 eV/atom

---

Sm2Zn17
Space group P6_3/mmc (No. 194), 38 atoms in the conventional cell
Cell: a = 8.963 Å, c = 8.763 Å
Sm ×2 at 0.0000 0.0000 0.2500; neighbours 18 Zn at 3.14–3.46 Å, 2 Sm at 4.38 Å
Sm ×2 at 0.3333 0.6667 0.7500; neighbours 20 Zn at 3.08–3.39 Å
Zn ×4 at 0.3333 0.6667 0.3983; neighbours 13 Zn at 2.60–2.95 Å, 1 Sm at 3.08 Å
Zn ×6 at 0.5000 0.5000 0.5000; neighbours 10 Zn at 2.59–2.74 Å, 2 Sm at 3.39 Å
Zn ×12 at 0.3294 0.3688 0.2500; neighbours 10 Zn at 2.59–2.95 Å, 2 Sm at 3.14–3.19 Å
Zn ×12 at 0.1623 0.8377 0.5201; neighbours 9 Zn at 2.54–2.86 Å, 3 Sm at 3.23–3.46 Å
Volume 304.9 Å³ per formula unit, formation energy -0.265 eV/atom